# TeO3 with oxides of group 3 (calculated, machine-learned potential, ±30 kJ/mol)

- Sc: reaction Sc2O3 + TeO3 ⟶ Sc2TeO6, energy per formula unit of product -139 kJ/mol
- Y: reaction Y2O3 + TeO3 ⟶ Y2TeO6, energy per formula unit of product -208 kJ/mol
- La: reaction La2O3 + TeO3 ⟶ La2TeO6, energy per formula unit of product -259 kJ/mol


# XeF4 with fluorides of the pnictogens (±1.5 kcal/mol)

As: reaction AsF3 + XeF4 ⟶ XeAsF7; energy per formula unit of product -82 kcal/mol. Sb: reaction SbF3 + XeF4 ⟶ XeSbF7; energy per formula unit of product -85 kcal/mol. Bi: reaction BiF3 + XeF4 ⟶ BiXeF7; energy per formula unit of product 0 kcal/mol.


# Re2O7 with oxides of the lanthanides (±0.2 eV)

element  reaction                     energy per formula unit of product (eV)
La       3 La2O3 + Re2O7 = 2 La3ReO8  -2.26
Pr       3 Pr2O3 + Re2O7 = 2 Pr3ReO8  -2.13
Sm       3 Sm2O3 + Re2O7 = 2 Sm3ReO8  -1.81
Eu       3 Eu2O3 + Re2O7 = 2 Eu3ReO8  -1.09
Gd       3 Gd2O3 + Re2O7 = 2 Gd3ReO8  -1.67
Ho       3 Ho2O3 + Re2O7 = 2 Ho3ReO8  -1.28


# ZrF4 with fluorides of the lanthanides (±0.14 eV)

Pr: reaction PrF3 + 3 ZrF4 ⟶ PrZr3F15; energy per formula unit of product 0.31 eV; change in volume 13.0 %. Nd: reaction NdF3 + 3 ZrF4 ⟶ NdZr3F15; energy per formula unit of product 0.29 eV; change in volume 16.6 %. Eu: reaction EuF3 + 3 ZrF4 ⟶ EuZr3F15; energy per formula unit of product 0.17 eV; change in volume 11.1 %. Lu: reaction LuF3 + 3 ZrF4 ⟶ LuZr3F15; energy per formula unit of product -0.20 eV; change in volume 10.4 %.